# Crystal structures (calculated, machine-learned potential, ±0.03 eV per atom)

### Ni5VP6O24
Space group R3 (No. 146), 108 atoms in the conventional cell
Cell: a = 8.367 Å, c = 19.991 Å
V ×3 at 0.3333 0.6667 0.5202; neighbours 6 O at 1.75–1.97 Å
Ni ×3 at 0.3333 0.6667 0.6666; neighbours 6 O at 2.08–2.13 Å
Ni ×3 at 0.3333 0.6667 0.0278; neighbours 6 O at 1.94–2.06 Å
Ni ×3 at 0.3333 0.6667 0.1658; neighbours 6 O at 2.07–2.09 Å
Ni ×3 at 0.3333 0.6667 0.8103; neighbours 6 O at 1.90–1.99 Å
Ni ×3 at 0.3333 0.6667 0.3050; neighbours 6 O at 1.86 Å
P ×9 at 0.9582 0.3299 0.0802; neighbours 4 O at 1.51–1.59 Å
P ×9 at 0.9994 0.7046 0.2530; neighbours 4 O at 1.48–1.59 Å
O ×9 at 0.1329 0.4812 0.3511; neighbours 1 P at 1.51 Å, 1 Ni at 1.86 Å
O ×9 at 0.9942 0.1690 0.0751; neighbours 1 P at 1.52 Å, 2 Ni at 1.99–2.08 Å
O ×9 at 0.4957 0.6351 0.4757; neighbours 1 P at 1.59 Å, 1 V at 1.75 Å
O ×9 at 0.1311 0.5098 0.0966; neighbours 1 P at 1.51 Å, 2 Ni at 2.06 Å
O ×9 at 0.9958 0.7976 0.1889; neighbours 1 P at 1.51 Å, 1 Ni at 1.90 Å
O ×9 at 0.8435 0.4973 0.2545; neighbours 1 P at 1.56 Å, 1 V at 1.97 Å, 1 Ni at 2.13 Å
O ×9 at 0.1865 0.7031 0.2429; neighbours 1 P at 1.59 Å, 2 Ni at 1.88–2.09 Å
O ×9 at 0.1347 0.6820 0.9834; neighbours 1 P at 1.48 Å, 1 Ni at 1.94 Å
Volume 404.0 Å³ per formula unit, formation energy -70.20 eV per formula unit

---

### NiVP2O9
Space group Pnma (No. 62), 52 atoms in the conventional cell
Cell: a = 13.386 Å, b = 6.159 Å, c = 7.385 Å
V ×4 at 0.8686 0.2500 0.8507; neighbours 6 O at 1.69–1.98 Å
Ni ×4 at 0.0000 0.0000 0.5000; neighbours 6 O at 1.83–2.11 Å
P ×4 at 0.9372 0.7500 0.8492; neighbours 4 O at 1.49–1.58 Å
P ×4 at 0.6777 0.2500 0.8771; neighbours 4 O at 1.53–1.56 Å
O ×8 at 0.3855 0.5421 0.1315; neighbours 1 P at 1.54 Å, 1 Ni at 1.83 Å
O ×4 at 0.4683 0.7500 0.8573; neighbours 1 P at 1.58 Å, 2 Ni at 1.91 Å
O ×4 at 0.9369 0.2500 0.6585; neighbours 1 V at 1.69 Å, 2 Ni at 2.11 Å
O ×4 at 0.7500 0.2500 0.7106; neighbours 1 P at 1.56 Å, 1 V at 1.90 Å
O ×8 at 0.3721 0.9488 0.6253; neighbours 1 P at 1.51 Å, 1 V at 1.86 Å
O ×4 at 0.2570 0.2500 0.4729; neighbours 1 P at 1.53 Å, 1 V at 1.98 Å
O ×4 at 0.4718 0.2500 0.4662; neighbours 1 P at 1.49 Å, 1 V at 1.93 Å
Volume 152.2 Å³ per formula unit, formation energy -26.67 eV per formula unit

---

### NiV3P6O24
Space group P1 (No. 1), 34 atoms in the conventional cell
Cell: a = 8.136 Å, b = 8.187 Å, c = 8.456 Å, α = 61.41 °, β = 89.65 °, γ = 60.55 °
V ×1 at 0.8616 0.2769 0.5780; neighbours 6 O at 1.81–1.96 Å
V ×1 at 0.6364 0.7232 0.9162; neighbours 6 O at 1.81–1.89 Å
V ×1 at 0.3649 0.2644 0.0970; neighbours 6 O at 1.78–1.97 Å
Ni ×1 at 0.1465 0.7100 0.4332; neighbours 6 O at 1.87–2.04 Å
P ×1 at 0.9722 0.5062 0.7474; neighbours 4 O at 1.51–1.56 Å
P ×1 at 0.5263 0.2154 0.7497; neighbours 4 O at 1.48–1.57 Å
P ×1 at 0.2541 0.7754 0.7431; neighbours 4 O at 1.50–1.57 Å
P ×1 at 0.7528 0.2210 0.2520; neighbours 4 O at 1.47–1.56 Å
P ×1 at 0.4698 0.7724 0.2583; neighbours 4 O at 1.50–1.57 Å
P ×1 at 0.0275 0.5056 0.2511; neighbours 4 O at 1.50–1.56 Å
O ×1 at 0.8782 0.6183 0.0668; neighbours 1 P at 1.52 Å, 1 V at 1.89 Å
O ×1 at 0.6748 0.4497 0.0694; neighbours 1 P at 1.54 Å, 1 V at 1.82 Å
O ×1 at 0.9763 0.3386 0.7060; neighbours 1 P at 1.56 Å, 1 V at 1.82 Å
O ×1 at 0.5084 0.8111 0.0695; neighbours 1 P at 1.53 Å, 1 V at 1.85 Å
O ×1 at 0.7674 0.6258 0.7717; neighbours 1 P at 1.54 Å, 1 V at 1.83 Å
O ×1 at 0.9829 0.6899 0.5877; neighbours 1 P at 1.51 Å, 1 Ni at 1.87 Å
O ×1 at 0.6949 0.2584 0.7172; neighbours 1 P at 1.57 Å, 1 V at 1.81 Å
O ×1 at 0.6149 0.9861 0.7743; neighbours 1 P at 1.54 Å, 1 V at 1.81 Å
O ×1 at 0.3999 0.8370 0.7672; neighbours 1 P at 1.55 Å, 1 V at 1.82 Å
O ×1 at 0.7296 0.2533 0.4175; neighbours 1 P at 1.54 Å, 1 V at 1.87 Å
O ×1 at 0.9510 0.0484 0.2705; neighbours 1 P at 1.47 Å, 1 Ni at 2.04 Å
O ×1 at 0.6619 0.6000 0.4188; neighbours 1 P at 1.52 Å, 1 V at 1.96 Å
O ×1 at 0.3413 0.3807 0.5901; neighbours 1 P at 1.48 Å, 1 Ni at 1.99 Å
O ×1 at 0.0471 0.9783 0.7070; neighbours 1 P at 1.57 Å, 1 V at 1.81 Å
O ×1 at 0.2753 0.7555 0.5746; neighbours 1 P at 1.51 Å, 1 Ni at 1.87 Å
O ×1 at 0.5926 0.1737 0.2327; neighbours 1 P at 1.56 Å, 1 V at 1.78 Å
O ×1 at 0.3989 0.9991 0.2396; neighbours 1 P at 1.57 Å, 1 V at 1.78 Å
O ×1 at 0.3072 0.7324 0.2727; neighbours 1 P at 1.50 Å, 1 Ni at 1.89 Å
O ×1 at 0.0090 0.3239 0.4111; neighbours 1 P at 1.54 Å, 1 V at 1.87 Å
O ×1 at 0.2343 0.3663 0.2335; neighbours 1 P at 1.56 Å, 1 V at 1.79 Å
O ×1 at 0.5047 0.1898 0.9376; neighbours 1 P at 1.52 Å, 1 V at 1.89 Å
O ×1 at 0.0086 0.6799 0.2806; neighbours 1 P at 1.50 Å, 1 Ni at 1.89 Å
O ×1 at 0.2970 0.5706 0.9246; neighbours 1 P at 1.50 Å, 1 V at 1.97 Å
O ×1 at 0.1317 0.3628 0.9334; neighbours 1 P at 1.52 Å, 1 V at 1.90 Å
Volume 410.9 Å³ per formula unit, formation energy -75.04 eV per formula unit

---

### Ni2V3WP6O24
Space group P1 (No. 1), 36 atoms in the conventional cell
Cell: a = 8.386 Å, b = 8.392 Å, c = 8.407 Å, α = 61.08 °, β = 60.97 °, γ = 61.29 °
V ×1 at 0.3597 0.3575 0.3605; neighbours 6 O at 1.93–2.05 Å
V ×1 at 0.1412 0.1439 0.1405; neighbours 6 O at 1.91–2.03 Å
V ×1 at 0.6425 0.6414 0.6395; neighbours 6 O at 1.92–2.02 Å
Ni ×1 at 0.0013 0.0024 0.0030; neighbours 6 O at 2.09–2.20 Å
Ni ×1 at 0.5013 0.5006 0.5016; neighbours 6 O at 2.11–2.13 Å
P ×1 at 0.7462 0.4502 0.0458; neighbours 4 O at 1.49–1.57 Å
P ×1 at 0.0481 0.7471 0.4505; neighbours 4 O at 1.50–1.57 Å
P ×1 at 0.4509 0.0473 0.7481; neighbours 4 O at 1.49–1.57 Å
P ×1 at 0.5399 0.9558 0.2540; neighbours 4 O at 1.49–1.59 Å
P ×1 at 0.9562 0.2534 0.5387; neighbours 4 O at 1.50–1.59 Å
P ×1 at 0.2536 0.5406 0.9561; neighbours 4 O at 1.49–1.59 Å
W ×1 at 0.8570 0.8573 0.8571; neighbours 6 O at 1.90–2.00 Å
O ×1 at 0.8906 0.6766 0.5011; neighbours 1 P at 1.50 Å, 1 V at 1.92 Å
O ×1 at 0.5001 0.8902 0.6804; neighbours 1 P at 1.49 Å, 1 V at 1.95 Å
O ×1 at 0.6780 0.4998 0.8885; neighbours 1 P at 1.49 Å, 1 V at 1.93 Å
O ×1 at 0.9064 0.2560 0.0592; neighbours 1 P at 1.53 Å, 1 V at 2.03 Å, 1 Ni at 2.09 Å
O ×1 at 0.8207 0.6120 0.0001; neighbours 1 P at 1.57 Å, 1 W at 1.91 Å
O ×1 at 0.5899 0.4454 0.2434; neighbours 1 P at 1.53 Å, 1 V at 2.01 Å, 1 Ni at 2.13 Å
O ×1 at 0.0587 0.9088 0.2565; neighbours 1 P at 1.53 Å, 1 V at 2.03 Å, 1 Ni at 2.10 Å
O ×1 at 0.2444 0.5921 0.4458; neighbours 1 P at 1.53 Å, 1 V at 2.05 Å, 1 Ni at 2.12 Å
O ×1 at 0.3896 0.9956 0.1807; neighbours 1 P at 1.49 Å, 1 V at 1.95 Å
O ×1 at 0.4457 0.2446 0.5934; neighbours 1 P at 1.53 Å, 1 V at 2.04 Å, 1 Ni at 2.11 Å
O ×1 at 0.7447 0.9365 0.0893; neighbours 1 P at 1.59 Å, 1 W at 2.00 Å, 1 Ni at 2.17 Å
O ×1 at 0.9977 0.1784 0.3881; neighbours 1 P at 1.50 Å, 1 V at 1.92 Å
O ×1 at 0.0004 0.8219 0.6119; neighbours 1 P at 1.57 Å, 1 W at 1.90 Å
O ×1 at 0.2555 0.0604 0.9101; neighbours 1 P at 1.54 Å, 1 V at 2.01 Å, 1 Ni at 2.10 Å
O ×1 at 0.5616 0.7555 0.4090; neighbours 1 P at 1.54 Å, 1 V at 2.00 Å, 1 Ni at 2.12 Å
O ×1 at 0.6123 0.0015 0.8226; neighbours 1 P at 1.57 Å, 1 W at 1.90 Å
O ×1 at 0.7571 0.4074 0.5586; neighbours 1 P at 1.53 Å, 1 V at 2.02 Å, 1 Ni at 2.11 Å
O ×1 at 0.9378 0.0892 0.7423; neighbours 1 P at 1.59 Å, 1 W at 2.00 Å, 1 Ni at 2.20 Å
O ×1 at 0.4094 0.5596 0.7563; neighbours 1 P at 1.54 Å, 1 V at 2.01 Å, 1 Ni at 2.12 Å
O ×1 at 0.1771 0.3905 0.9968; neighbours 1 P at 1.50 Å, 1 V at 1.91 Å
O ×1 at 0.0895 0.7443 0.9351; neighbours 1 P at 1.59 Å, 1 W at 2.00 Å, 1 Ni at 2.19 Å
O ×1 at 0.3112 0.5097 0.1141; neighbours 1 P at 1.49 Å, 1 V at 1.96 Å
O ×1 at 0.5091 0.1127 0.3144; neighbours 1 P at 1.50 Å, 1 V at 1.94 Å
O ×1 at 0.1143 0.3139 0.5071; neighbours 1 P at 1.50 Å, 1 V at 1.93 Å
Volume 428.9 Å³ per formula unit, formation energy -84.94 eV per formula unit